Polymorphs of CuY2O4 (computed, ±5 kJ/mol)

1) I4/mmm, 84.9 Å³ per formula unit, energy above the lowest 7.2 kJ/mol
   Y: 8 O at 2.23–2.59 Å
   Cu: 4 O at 1.92 Å
   O: 2 Cu at 1.92 Å, 4 Y at 2.59 Å
   O: 4 Y at 2.23 Å

2) Cmce, 86.3 Å³ per formula unit, energy above the lowest 0.0 kJ/mol
   Y: 8 O at 2.21–2.87 Å
   Cu: 4 O at 1.95 Å
   O: 2 Cu at 1.95 Å, 4 Y at 2.39–2.87 Å
   O: 4 Y at 2.21–2.26 Å

---

Polymorphs of CuYW2O8 (±8 kJ/mol)

A) P-1, 152.6 Å³ per formula unit, energy above the lowest 3.5 kJ/mol; a = 4.987 Å, b = 5.971 Å, c = 6.042 Å, α = 109.9 °, β = 113.3 °, γ = 91.5 °
   Y (0.000, 0.000, 0.500): 6 O at 2.26–2.30 Å
   Cu (0.500, 0.500, 0.500): 2 O at 1.85 Å
   W (0.245, 0.673, 0.983): 6 O at 1.77–2.21 Å
   O (0.508, 0.933, 0.236): 1 W at 1.78 Å, 1 Y at 2.27 Å
   O (0.011, 0.790, 0.758): 1 W at 1.77 Å, 1 Y at 2.30 Å
   O (0.543, 0.478, 0.202): 1 Cu at 1.85 Å, 2 W at 1.86–2.21 Å
   O (0.969, 0.330, 0.807): 2 W at 1.96–2.10 Å, 1 Y at 2.26 Å
B) P2/c, 144.4 Å³ per formula unit, energy above the lowest 0.0 kJ/mol; a = 5.000 Å, b = 5.776 Å, c = 10.829 Å, β = 112.6 °
   Y (0.000, 0.705, 0.750): 8 O at 2.21–2.81 Å
   Cu (0.500, 0.272, 0.750): 4 O at 2.06–2.16 Å
   W (0.764, 0.181, 0.516): 6 O at 1.78–2.23 Å
   O (0.268, 0.374, 0.862): 1 W at 1.78 Å, 1 Cu at 2.06 Å, 1 Y at 2.38 Å
   O (0.861, 0.926, 0.384): 2 W at 1.87–2.23 Å, 1 Cu at 2.16 Å, 1 Y at 2.81 Å
   O (0.794, 0.624, 0.895): 1 W at 1.78 Å, 1 Y at 2.24 Å
   O (0.358, 0.885, 0.908): 2 W at 1.95–2.08 Å, 1 Y at 2.21 Å